Crystal structures (computed, from a machine-learned potential, ±1.2 kcal/mol per atom)

### Rb3MgH5
Space group I4/mcm (No. 140), 36 atoms in the conventional cell
Cell: a = 7.802 Å, c = 12.134 Å
Rb ×8 at 0.1796 0.6796 0.5000; neighbours 8 H at 2.83–3.11 Å
Rb ×4 at 0.0000 0.0000 0.2500; neighbours 10 H at 3.03–3.25 Å
Mg ×4 at 0.5000 0.0000 0.2500; neighbours 4 H at 1.84 Å
H ×16 at 0.6317 0.1317 0.3424; neighbours 1 Mg at 1.84 Å, 5 Rb at 2.83–3.25 Å
H ×4 at 0.0000 0.0000 0.5000; neighbours 6 Rb at 2.87–3.03 Å
Volume 184.6 Å³ per formula unit, formation energy -59 kcal/mol
Same arrangement of atoms: Rb3FeCl5, Cs3ZnCl5, Cs3MnCl5, Ba3CoO5

---

### Rb2MgH4
Space group P-1 (No. 2), 28 atoms in the conventional cell
Cell: a = 7.283 Å, b = 7.349 Å, c = 10.729 Å, α = 72.34 °, β = 89.88 °, γ = 89.97 °
Rb ×2 at 0.7502 0.2949 0.1465; neighbours 8 H at 2.81–3.17 Å
Rb ×2 at 0.3675 0.7342 0.1695; neighbours 9 H at 2.80–3.37 Å
Rb ×2 at 0.1328 0.2348 0.6697; neighbours 9 H at 2.80–3.39 Å
Rb ×2 at 0.7498 0.7951 0.6464; neighbours 8 H at 2.81–3.18 Å
Mg ×2 at 0.3151 0.6991 0.5123; neighbours 4 H at 1.84–1.86 Å
Mg ×2 at 0.1851 0.1986 0.0126; neighbours 4 H at 1.84–1.86 Å
H ×2 at 0.1969 0.5547 0.4230; neighbours 1 Mg at 1.85 Å, 4 Rb at 2.87–3.00 Å
H ×2 at 0.0148 0.3552 0.9026; neighbours 1 Mg at 1.85 Å, 4 Rb at 3.00–3.17 Å
H ×2 at 0.3602 0.3480 0.0623; neighbours 1 Mg at 1.86 Å, 5 Rb at 2.97–3.37 Å
H ×2 at 0.0900 0.0512 0.1693; neighbours 1 Mg at 1.84 Å, 4 Rb at 2.80–3.08 Å
H ×2 at 0.1405 0.8485 0.5628; neighbours 1 Mg at 1.86 Å, 5 Rb at 2.97–3.39 Å
H ×2 at 0.4102 0.5515 0.6687; neighbours 1 Mg at 1.84 Å, 4 Rb at 2.80–3.08 Å
H ×2 at 0.4853 0.8559 0.4018; neighbours 1 Mg at 1.85 Å, 4 Rb at 3.00–3.18 Å
H ×2 at 0.3028 0.0541 0.9229; neighbours 1 Mg at 1.84 Å, 4 Rb at 2.87–3.00 Å
Volume 136.8 Å³ per formula unit, formation energy -45 kcal/mol

---

### RbMgH3
Space group P6_3/mmc (No. 194), 30 atoms in the conventional cell
Cell: a = 5.831 Å, c = 14.143 Å
Rb ×2 at 0.0000 0.0000 0.2500; neighbours 12 H at 2.92 Å
Rb ×4 at 0.6667 0.3333 0.9044; neighbours 12 H at 2.90–3.00 Å
Mg ×4 at 0.6667 0.3333 0.3461; neighbours 6 H at 1.99 Å
Mg ×2 at 0.0000 0.0000 0.0000; neighbours 6 H at 2.02 Å
H ×6 at 0.9545 0.4773 0.2500; neighbours 2 Mg at 1.99 Å, 4 Rb at 2.90–2.92 Å
H ×12 at 0.8340 0.6680 0.4201; neighbours 2 Mg at 1.99–2.02 Å, 4 Rb at 2.92–3.00 Å
Volume 69.4 Å³ per formula unit, formation energy -39 kcal/mol
Same arrangement of atoms: RbMnCl3, RbMgCl3, RbMgF3, Na3IO

---

### Mg3ReH7
Space group P6_3/mmc (No. 194), 22 atoms in the conventional cell
Cell: a = 4.796 Å, c = 10.505 Å
Mg ×4 at 0.6667 0.3333 0.9311; neighbours 10 H at 1.90–2.42 Å
Mg ×2 at 0.0000 0.0000 0.7500; neighbours 6 H at 2.12 Å
Re ×2 at 0.0000 0.0000 0.0000; neighbours 6 H at 1.75 Å
H ×12 at 0.8307 0.6614 0.4014; neighbours 1 Re at 1.75 Å, 4 Mg at 2.12–2.42 Å
H ×2 at 0.6667 0.3333 0.7500; neighbours 2 Mg at 1.90 Å
Volume 104.6 Å³ per formula unit, formation energy -69 kcal/mol
Same arrangement of atoms: Mg3TcH7, Mg3MnH7

---

### Mg2RuH6
Space group Fm-3m (No. 225), 36 atoms in the conventional cell
Cell: a = 6.564 Å
Mg ×8 at 0.2500 0.7500 0.2500; neighbours 12 H at 2.32 Å
H ×24 at 0.0000 0.5000 0.2461; neighbours 1 Ru at 1.67 Å, 4 Mg at 2.32 Å
Ru ×4 at 0.0000 0.0000 0.0000; neighbours 6 H at 1.67 Å
Volume 70.7 Å³ per formula unit, formation energy -76 kcal/mol
Same arrangement of atoms: Rb2TcI6, Cs2TeCl6, Rb2SnCl6, Tl2SnCl6

---

### Mg2RuH4
Space group Cmcm (No. 63), 28 atoms in the conventional cell
Cell: a = 6.904 Å, b = 8.331 Å, c = 4.759 Å
Mg ×8 at 0.2115 0.3586 0.2500; neighbours 8 H at 2.08–2.40 Å
H ×8 at 0.2430 0.6112 0.2500; neighbours 1 Ru at 1.69 Å, 4 Mg at 2.08–2.40 Å
H ×8 at 0.5000 0.2774 0.0136; neighbours 1 Ru at 1.66 Å, 4 Mg at 2.23–2.39 Å
Ru ×4 at 0.5000 0.1303 0.2500; neighbours 4 H at 1.66–1.69 Å
Volume 68.4 Å³ per formula unit, formation energy -57 kcal/mol

---

### SrMgH4
Space group Cmc2_1 (No. 36), 24 atoms in the conventional cell
Cell: a = 3.935 Å, b = 13.418 Å, c = 5.513 Å
Sr ×4 at 0.5000 0.3484 0.2530; neighbours 11 H at 2.41–3.32 Å
Mg ×4 at 0.5000 0.0851 0.2093; neighbours 6 H at 1.87–1.99 Å
H ×4 at 0.5000 0.1670 0.4859; neighbours 1 Mg at 1.88 Å, 3 Sr at 2.47–2.75 Å
H ×4 at 0.5000 0.2005 0.0054; neighbours 1 Mg at 1.91 Å, 3 Sr at 2.41–2.50 Å
H ×4 at 0.5000 0.4240 0.6804; neighbours 2 Mg at 1.98 Å, 3 Sr at 2.57–3.32 Å
H ×4 at 0.0000 0.4618 0.3670; neighbours 2 Mg at 1.87–1.99 Å, 2 Sr at 2.57 Å
Volume 72.8 Å³ per formula unit, formation energy -66 kcal/mol

---

### Sr2MgH6
Space group P-3m1 (No. 164), 9 atoms in the conventional cell
Cell: a = 5.427 Å, c = 4.145 Å
Sr ×2 at 0.6667 0.3333 0.7636; neighbours 12 H at 2.54–2.72 Å
Mg ×1 at 0.0000 0.0000 0.5000; neighbours 6 H at 1.93 Å
H ×6 at 0.8230 0.6460 0.2634; neighbours 1 Mg at 1.93 Å, 4 Sr at 2.54–2.72 Å
Volume 105.7 Å³ per formula unit, formation energy -109 kcal/mol
Same arrangement of atoms: Cs2ReF6, Cs2CeCl6, Rb2SnF6, Rb2NbF6

---

Crystal structures (±0.05 eV/atom)

Mg3TcH7
Space group P6_3/mmc (No. 194), 22 atoms in the conventional cell
Cell: a = 4.779 Å, c = 10.422 Å
Mg ×2 at 0.0000 0.0000 0.7500; neighbours 6 H at 2.11 Å
Mg ×4 at 0.6667 0.3333 0.9319; neighbours 10 H at 1.90–2.41 Å
Tc ×2 at 0.0000 0.0000 0.0000; neighbours 6 H at 1.74 Å
H ×2 at 0.6667 0.3333 0.7500; neighbours 2 Mg at 1.90 Å
H ×12 at 0.8309 0.6617 0.4012; neighbours 1 Tc at 1.74 Å, 4 Mg at 2.11–2.41 Å
Volume 103.1 Å³ per formula unit, formation energy -0.318 eV/atom
Same arrangement of atoms: Mg3ReH7, Mg3MnH7

MgTi7H16
Space group Fm-3m (No. 225), 96 atoms in the conventional cell
Cell: a = 8.832 Å
Mg ×4 at 0.5000 0.5000 0.0000; neighbours 8 H at 1.96 Å
Ti ×4 at 0.5000 0.0000 0.0000; neighbours 8 H at 1.90 Å
Ti ×24 at 0.7500 0.2500 0.5000; neighbours 8 H at 1.90–1.92 Å
H ×32 at 0.6284 0.1284 0.3716; neighbours 3 Ti at 1.90 Å, 1 Mg at 1.96 Å
H ×32 at 0.3756 0.8756 0.1244; neighbours 4 Ti at 1.90 Å
Volume 172.2 Å³ per formula unit, formation energy -0.455 eV/atom

MgTiH4
Space group P4/mmm (No. 123), 6 atoms in the conventional cell
Cell: a = 3.142 Å, c = 4.630 Å
Mg ×1 at 0.5000 0.5000 0.5000; neighbours 8 H at 1.99 Å
Ti ×1 at 0.0000 0.0000 0.0000; neighbours 8 H at 1.92 Å
H ×4 at 0.0000 0.5000 0.7629; neighbours 2 Ti at 1.92 Å, 2 Mg at 1.99 Å
Volume 45.7 Å³ per formula unit, formation energy -0.311 eV/atom
Same arrangement of atoms: ScPaO4, NaErF4, BaCaI4, Li4NO

MnH
Space group P6_3/mmc (No. 194), 4 atoms in the conventional cell
Cell: a = 2.668 Å, c = 5.128 Å
Mn ×2 at 0.0000 0.0000 0.0000; neighbours 6 H at 2.00 Å, 8 Mn at 2.56–2.67 Å
H ×2 at 0.3333 0.6667 0.2500; neighbours 6 Mn at 2.00 Å
Volume 15.8 Å³ per formula unit, formation energy 0.199 eV/atom
Same arrangement of atoms: VP, ScC

Mn29H2
Space group Cm (No. 8), 62 atoms in the conventional cell
Cell: a = 8.852 Å, b = 12.501 Å, c = 7.649 Å, β = 125.19 °
Mn ×2 at 0.4995 0.5000 0.9990; neighbours 16 Mn at 2.72–2.82 Å
Mn ×4 at 0.7735 0.5957 0.3706; neighbours 13 Mn at 2.24–3.70 Å
Mn ×2 at 0.8706 0.5000 0.1763; neighbours 13 Mn at 2.23–3.64 Å
Mn ×4 at 0.0061 0.1859 0.1910; neighbours 13 Mn at 2.24–3.70 Å
Mn ×4 at 0.8155 0.1858 0.8094; neighbours 1 H at 1.85 Å, 12 Mn at 2.26–2.84 Å
Mn ×4 at 0.2174 0.5892 0.0003; neighbours 13 Mn at 2.23–3.65 Å
Mn ×4 at 0.4040 0.4050 0.6273; neighbours 1 H at 1.86 Å, 12 Mn at 2.26–2.83 Å
Mn ×2 at 0.6928 0.5000 0.8194; neighbours 13 Mn at 2.23–3.66 Å
Mn ×4 at 0.0452 0.3398 0.3846; neighbours 1 H at 1.85 Å, 15 Mn at 2.33–3.70 Å
Mn ×2 at 0.8911 0.5000 0.7150; neighbours 15 Mn at 2.31–3.64 Å
Mn ×4 at 0.9866 0.6926 0.6786; neighbours 1 H at 1.85 Å, 15 Mn at 2.33–3.70 Å
Mn ×4 at 0.3044 0.6951 0.3207; neighbours 1 H at 1.96 Å, 13 Mn at 2.34–2.89 Å
Mn ×4 at 0.9661 0.3578 0.9988; neighbours 15 Mn at 2.31–3.65 Å
Mn ×4 at 0.1602 0.1609 0.6092; neighbours 1 H at 1.96 Å, 13 Mn at 2.34–2.88 Å
Mn ×2 at 0.1749 0.5000 0.2840; neighbours 15 Mn at 2.32–3.66 Å
Mn ×2 at 0.1321 0.5000 0.6323; neighbours 16 Mn at 2.55–2.90 Å
Mn ×4 at 0.6839 0.3164 0.9993; neighbours 16 Mn at 2.54–2.91 Å
Mn ×2 at 0.4990 0.5000 0.3667; neighbours 16 Mn at 2.54–2.91 Å
H ×4 at 0.2761 0.2763 0.5518; neighbours 6 Mn at 1.85–1.96 Å
Volume 345.9 Å³ per formula unit, formation energy -0.003 eV/atom

NaMn2Mo2H3O10
Space group P1 (No. 1), 18 atoms in the conventional cell
Cell: a = 6.089 Å, b = 6.660 Å, c = 6.897 Å, α = 107.96 °, β = 109.42 °, γ = 105.29 °
Na ×1 at 0.5017 0.5708 0.0874; neighbours 6 O at 2.30–2.85 Å
Mn ×1 at 0.5996 0.5113 0.6156; neighbours 6 O at 2.09–2.41 Å
Mn ×1 at 0.3437 0.9066 0.8383; neighbours 5 O at 2.05–2.18 Å
Mo ×1 at 0.8562 0.1068 0.7807; neighbours 4 O at 1.75–1.79 Å
Mo ×1 at 0.1671 0.9271 0.2566; neighbours 4 O at 1.75–1.79 Å
H ×1 at 0.1821 0.4618 0.6354; neighbours 1 O at 0.96 Å
H ×1 at 0.7608 0.3274 0.2540; neighbours 1 O at 0.97 Å
H ×1 at 0.9119 0.5936 0.3933; neighbours 1 O at 0.98 Å
O ×1 at 0.8058 0.3029 0.6677; neighbours 1 Mo at 1.76 Å, 1 Mn at 2.14 Å
O ×1 at 0.7499 0.4664 0.3424; neighbours 2 H at 0.97 Å, 1 Na at 2.32 Å, 1 Mn at 2.33 Å
O ×1 at 0.1863 0.1612 0.9068; neighbours 1 Mo at 1.79 Å, 1 Mn at 2.16 Å, 1 Na at 2.50 Å
O ×1 at 0.2388 0.2240 0.3634; neighbours 1 Mo at 1.75 Å, 1 Mn at 2.17 Å
O ×1 at 0.7220 0.1341 0.9747; neighbours 1 Mo at 1.77 Å, 1 Mn at 2.08 Å
O ×1 at 0.3914 0.8843 0.1572; neighbours 1 Mo at 1.77 Å, 1 Mn at 2.18 Å, 1 Na at 2.32 Å
O ×1 at 0.6890 0.8210 0.5677; neighbours 1 Mo at 1.75 Å, 1 Mn at 2.15 Å, 1 Na at 2.85 Å
O ×1 at 0.8642 0.7561 0.0186; neighbours 1 Mo at 1.77 Å, 1 Mn at 2.41 Å, 1 Na at 2.50 Å
O ×1 at 0.3477 0.5847 0.7414; neighbours 1 H at 0.96 Å, 2 Mn at 2.05–2.09 Å, 1 Na at 2.30 Å
O ×1 at 0.1818 0.8420 0.4808; neighbours 1 Mo at 1.79 Å, 1 Mn at 2.18 Å
Volume 229.1 Å³ per formula unit, formation energy -1.816 eV/atom